## Relaxed crystal structures (calculated, ±5 kJ/mol per atom)

KCNS
Space group Pbcm (No. 57), 16 atoms in the conventional cell
Cell: a = 6.623 Å, b = 6.606 Å, c = 7.432 Å
K ×4; neighbours 4 N at 2.94–2.99 Å, 4 S at 3.27–3.36 Å
C ×4; neighbours 1 N at 1.18 Å, 1 S at 1.64 Å
S ×4; neighbours 1 C at 1.64 Å, 4 K at 3.27–3.36 Å
N ×4; neighbours 1 C at 1.18 Å, 4 K at 2.94–2.99 Å
Volume 81.3 Å³ per formula unit, formation energy -197 kJ/mol

Sr6Ca2Co5Cu3O24
Space group P1 (No. 1), 40 atoms in the conventional cell
Cell: a = 7.569 Å, b = 7.610 Å, c = 7.631 Å, α = 89.99 °, β = 89.96 °, γ = 89.76 °
Sr ×1; neighbours 12 O at 2.47–2.98 Å
Sr ×1; neighbours 12 O at 2.55–3.16 Å
Sr ×1; neighbours 12 O at 2.52–2.86 Å
Sr ×1; neighbours 12 O at 2.51–2.91 Å
Sr ×1; neighbours 12 O at 2.48–2.91 Å
Sr ×1; neighbours 12 O at 2.57–3.03 Å
Ca ×1; neighbours 12 O at 2.37–2.92 Å
Ca ×1; neighbours 11 O at 2.43–3.13 Å
Co ×1; neighbours 6 O at 1.81–2.05 Å
Co ×1; neighbours 6 O at 1.80–1.94 Å
Co ×1; neighbours 6 O at 1.79–1.98 Å
Co ×1; neighbours 6 O at 1.78–1.99 Å
Co ×1; neighbours 6 O at 1.78–1.94 Å
Cu ×1; neighbours 6 O at 1.91–1.99 Å
Cu ×1; neighbours 6 O at 1.89–2.01 Å
Cu ×1; neighbours 6 O at 1.90–2.02 Å
O ×1; neighbours 1 Co at 1.80 Å, 1 Cu at 1.99 Å, 3 Sr at 2.59–2.68 Å, 1 Ca at 2.71 Å
O ×1; neighbours 1 Co at 1.80 Å, 1 Cu at 1.99 Å, 3 Sr at 2.61–2.71 Å, 1 Ca at 2.78 Å
O ×1; neighbours 1 Co at 1.79 Å, 1 Cu at 2.00 Å, 3 Sr at 2.55–2.78 Å, 1 Ca at 2.85 Å
O ×1; neighbours 2 Co at 1.85–1.91 Å, 3 Sr at 2.57–2.80 Å, 1 Ca at 2.92 Å
O ×1; neighbours 1 Co at 1.80 Å, 1 Cu at 1.99 Å, 1 Ca at 2.57 Å, 3 Sr at 2.58–2.78 Å
O ×1; neighbours 1 Co at 1.79 Å, 1 Cu at 2.01 Å, 3 Sr at 2.60–2.80 Å, 1 Ca at 2.66 Å
O ×1; neighbours 1 Co at 1.78 Å, 1 Cu at 2.02 Å, 3 Sr at 2.57–2.84 Å, 1 Ca at 2.72 Å
O ×1; neighbours 2 Co at 1.78–2.05 Å, 3 Sr at 2.57–2.87 Å, 1 Ca at 2.82 Å
O ×1; neighbours 2 Cu at 1.90 Å, 4 Sr at 2.58–2.73 Å
O ×1; neighbours 1 Co at 1.82 Å, 1 Cu at 2.01 Å, 4 Sr at 2.60–2.78 Å
O ×1; neighbours 2 Cu at 1.90 Å, 2 Ca at 2.54–2.59 Å, 2 Sr at 2.59–2.74 Å
O ×1; neighbours 1 Co at 1.81 Å, 1 Cu at 1.99 Å, 2 Ca at 2.57–2.71 Å, 2 Sr at 2.64–2.73 Å
O ×1; neighbours 2 Co at 1.92–1.97 Å, 4 Sr at 2.48–2.96 Å
O ×1; neighbours 2 Co at 1.92–1.98 Å, 4 Sr at 2.50–2.98 Å
O ×1; neighbours 2 Co at 1.90–1.93 Å, 2 Ca at 2.37–3.13 Å, 2 Sr at 2.59–2.85 Å
O ×1; neighbours 2 Co at 1.90–1.95 Å, 1 Ca at 2.41 Å, 2 Sr at 2.63–2.86 Å
O ×1; neighbours 2 Cu at 1.89–1.93 Å, 1 Ca at 2.46 Å, 3 Sr at 2.62–2.80 Å
O ×1; neighbours 2 Cu at 1.89–1.93 Å, 1 Ca at 2.52 Å, 3 Sr at 2.59–2.72 Å
O ×1; neighbours 1 Co at 1.90 Å, 1 Cu at 1.94 Å, 1 Ca at 2.43 Å, 3 Sr at 2.62–2.91 Å
O ×1; neighbours 1 Co at 1.91 Å, 1 Cu at 1.93 Å, 1 Ca at 2.49 Å, 3 Sr at 2.53–2.83 Å
O ×1; neighbours 2 Co at 1.92–1.94 Å, 3 Sr at 2.51–2.90 Å, 1 Ca at 2.92 Å
O ×1; neighbours 2 Co at 1.94 Å, 1 Ca at 2.47 Å, 3 Sr at 2.52–3.00 Å
O ×1; neighbours 2 Co at 1.93 Å, 3 Sr at 2.47–3.03 Å, 1 Ca at 2.89 Å
O ×1; neighbours 2 Co at 1.91–1.99 Å, 1 Ca at 2.43 Å, 3 Sr at 2.60–3.16 Å
Volume 439.5 Å³ per formula unit, formation energy -6708 kJ/mol

Mn3P
Space group I-4 (No. 82), 32 atoms in the conventional cell
Cell: a = 9.105 Å, c = 4.505 Å
Mn ×8; neighbours 4 P at 2.32–2.35 Å, 12 Mn at 2.53–3.53 Å
Mn ×8; neighbours 3 P at 2.28–2.41 Å, 11 Mn at 2.52–3.53 Å
Mn ×8; neighbours 2 P at 2.33–2.41 Å, 13 Mn at 2.42–3.53 Å
P ×8; neighbours 9 Mn at 2.28–2.41 Å
Volume 46.7 Å³ per formula unit, formation energy -147 kJ/mol
Same arrangement of atoms: Ti3Ge, Ta3Ge, Fe3P, Fe3B

* * *

## Relaxed crystal structures (±1.2 kcal/mol per atom)

Li3Sn3P4O16
Space group P2_1 (No. 4), 52 atoms in the conventional cell
Cell: a = 7.235 Å, b = 8.300 Å, c = 10.714 Å, β = 92.91 °
Li ×2 at 0.3774 0.6244 0.6234
Li ×2 at 0.8656 0.8583 0.9271
Li ×2 at 0.8514 0.8776 0.4039
Sn ×2 at 0.2392 0.0074 0.1610
Sn ×2 at 0.2530 0.0174 0.6159
Sn ×2 at 0.4062 0.6435 0.1225
P ×2 at 0.4366 0.7867 0.8530
P ×2 at 0.4356 0.8066 0.4005
P ×2 at 0.9485 0.6867 0.1379
P ×2 at 0.9654 0.7098 0.6283
O ×2 at 0.2602 0.8542 0.3191
O ×2 at 0.3101 0.8972 0.7740
O ×2 at 0.3136 0.6987 0.9415
O ×2 at 0.4159 0.3930 0.0770
O ×2 at 0.3790 0.8281 0.5367
O ×2 at 0.4023 0.4069 0.6282
O ×2 at 0.4664 0.1634 0.2272
O ×2 at 0.4848 0.6251 0.3858
O ×2 at 0.8131 0.6406 0.0281
O ×2 at 0.8601 0.6843 0.2674
O ×2 at 0.8062 0.6668 0.5297
O ×2 at 0.8773 0.0967 0.3817
O ×2 at 0.8929 0.7000 0.7625
O ×2 at 0.8820 0.0754 0.8587
O ×2 at 0.9981 0.3640 0.8895
O ×2 at 0.9893 0.3871 0.4033
Volume 321.3 Å³ per formula unit, formation energy -1376 kcal/mol

Ni31Si12
Space group P321 (No. 150), 43 atoms in the conventional cell
Cell: a = 6.628 Å, c = 12.212 Å
Si ×3 at 0.6494 0.6494 0.5000
Si ×3 at 0.3183 0.3183 0.0000
Si ×2 at 0.6667 0.3333 0.2263
Si ×2 at 0.6667 0.3333 0.7235
Si ×2 at 0.0000 0.0000 0.7069
Ni ×6 at 0.0793 0.4128 0.9048
Ni ×6 at 0.6644 0.9619 0.1979
Ni ×6 at 0.3584 0.0342 0.3050
Ni ×6 at 0.6327 0.9408 0.4034
Ni ×2 at 0.6667 0.3333 0.4337
Ni ×2 at 0.6667 0.3333 0.9270
Ni ×2 at 0.0000 0.0000 0.9026
Ni ×1 at 0.0000 0.0000 0.5000
Volume 464.6 Å³ per formula unit, formation energy -480 kcal/mol

YMoB4
Space group Pbam (No. 55), 24 atoms in the conventional cell
Cell: a = 6.010 Å, b = 11.617 Å, c = 3.600 Å
Y ×4 at 0.1271 0.6499 0.5000
B ×4 at 0.0238 0.1935 0.0000
B ×4 at 0.1142 0.0474 0.0000
B ×4 at 0.2866 0.8142 0.0000
B ×4 at 0.3663 0.9681 0.0000
Mo ×4 at 0.1286 0.9166 0.5000
Volume 62.8 Å³ per formula unit, formation energy -92 kcal/mol

NaAl3NbP3S3O24
Space group P1 (No. 1), 105 atoms in the conventional cell
Cell: a = 8.203 Å, b = 8.213 Å, c = 21.696 Å, α = 89.75 °, β = 89.66 °, γ = 60.18 °
Na: neighbours 6 O at 2.30–2.74 Å
Nb: neighbours 6 O at 1.83–2.09 Å
Al: neighbours 6 O at 1.78–2.02 Å
P: neighbours 4 O at 1.49–1.61 Å
S: neighbours 4 O at 1.44–1.51 Å
O: neighbours 0 to 1 S at 1.44–1.51 Å, 0 to 1 Al at 1.78–2.02 Å, 0 to 1 P at 1.49–1.61 Å, 0 to 1 Nb at 1.83–2.09 Å, 0 to 1 Na at 2.30–2.74 Å
Volume 422.7 Å³ per formula unit, formation energy -1986 kcal/mol

Li2NiCr3O8
Space group R3m (No. 160), 42 atoms in the conventional cell
Cell: a = 5.735 Å, c = 14.324 Å
Li ×3 at 0.0000 0.0000 0.1239
Li ×3 at 0.3333 0.6667 0.1682
Cr ×9 at 0.4969 0.5031 0.0012
Ni ×3 at 0.6667 0.3333 0.2111
O ×3 at 0.0000 0.0000 0.2599
O ×9 at 0.1793 0.3585 0.0694
O ×9 at 0.4873 0.5127 0.2618
O ×3 at 0.6667 0.3333 0.0742
Volume 136.0 Å³ per formula unit, formation energy -635 kcal/mol
Same arrangement of atoms: Li2CoMn3O8, Li2Co3FeO8, CuFe2Rh3S8, Li2MnCr3O8

Rb2LaNb5O15
Space group Cm (No. 8), 92 atoms in the conventional cell
Cell: a = 17.836 Å, b = 17.759 Å, c = 3.962 Å, β = 90.20 °
Rb ×4 at 0.4957 0.6722 0.5073
Rb ×2 at 0.8276 0.5000 0.5082
Rb ×2 at 0.6723 0.0000 0.5083
La ×4 at 0.2480 0.7500 0.5146
Nb ×2 at 0.9947 0.0000 0.0431
Nb ×2 at 0.5009 0.0000 0.0446
Nb ×4 at 0.6770 0.3957 0.0170
Nb ×4 at 0.8174 0.1060 0.0239
Nb ×4 at 0.1021 0.6808 0.0142
Nb ×4 at 0.3915 0.8209 0.0229
O ×4 at 0.6899 0.3847 0.4906
O ×4 at 0.8119 0.1153 0.4918
O ×4 at 0.1166 0.6901 0.4904
O ×4 at 0.3862 0.8109 0.4914
O ×4 at 0.0013 0.7132 0.9932
O ×2 at 0.7876 0.0000 0.9935
O ×2 at 0.7127 0.5000 0.9913
O ×2 at 0.5003 0.5000 0.4966
O ×2 at 0.5027 0.0000 0.4970
O ×4 at 0.7869 0.3497 0.9854
O ×4 at 0.7168 0.1516 0.9848
O ×4 at 0.1554 0.7845 0.9869
O ×4 at 0.3496 0.7152 0.9840
O ×4 at 0.0771 0.9209 0.9915
O ×4 at 0.4224 0.5793 0.9893
O ×4 at 0.5809 0.0778 0.9905
O ×4 at 0.4236 0.9226 0.9891
Volume 313.7 Å³ per formula unit, formation energy -1579 kcal/mol

Li4V3P8O29
Space group Cc (No. 9), 176 atoms in the conventional cell
Cell: a = 16.710 Å, b = 9.624 Å, c = 14.598 Å, β = 92.92 °
Li ×4 at 0.1469 0.0412 0.0615
Li ×4 at 0.3927 0.2650 0.5107
Li ×4 at 0.1065 0.7532 0.9894
Li ×4 at 0.3511 0.5370 0.4342
V ×4 at 0.2828 0.3014 0.7664
V ×4 at 0.2192 0.8062 0.7328
V ×4 at 0.0044 0.5289 0.2501
P ×4 at 0.1613 0.0896 0.8486
P ×4 at 0.3927 0.2731 0.3131
P ×4 at 0.3310 0.0350 0.6353
P ×4 at 0.4638 0.2592 0.8443
P ×4 at 0.0340 0.7695 0.6629
P ×4 at 0.1106 0.7670 0.1818
P ×4 at 0.1717 0.5469 0.8623
P ×4 at 0.3360 0.5762 0.6504
O ×4 at 0.1172 0.1403 0.6016
O ×4 at 0.1898 0.0415 0.3048
O ×4 at 0.0964 0.8461 0.2743
O ×4 at 0.2299 0.1992 0.8507
O ×4 at 0.2588 0.0618 0.1409
O ×4 at 0.3160 0.1877 0.3012
O ×4 at 0.3663 0.4347 0.0585
O ×4 at 0.3778 0.3147 0.8478
O ×4 at 0.3166 0.1561 0.7119
O ×4 at 0.3350 0.1077 0.5467
O ×4 at 0.4070 0.0362 0.1733
O ×4 at 0.4634 0.1713 0.3192
O ×4 at 0.0008 0.8275 0.7564
O ×4 at 0.0132 0.7919 0.9268
O ×4 at 0.4781 0.3030 0.5860
O ×4 at 0.4578 0.1018 0.8217
O ×4 at 0.0422 0.6631 0.1685
O ×4 at 0.1260 0.9266 0.4377
O ×4 at 0.0421 0.6095 0.6812
O ×4 at 0.4028 0.6413 0.7212
O ×4 at 0.1178 0.8270 0.6553
O ×4 at 0.0968 0.5370 0.3212
O ×4 at 0.1705 0.6811 0.8004
O ×4 at 0.1885 0.6817 0.1987
O ×4 at 0.1615 0.4105 0.4582
O ×4 at 0.2597 0.6587 0.6589
O ×4 at 0.2475 0.5351 0.3457
O ×4 at 0.3251 0.5723 0.1921
O ×4 at 0.3929 0.6365 0.8953
Volume 586.2 Å³ per formula unit, formation energy -2453 kcal/mol

Na6ZnSn7P12O48
Space group P1 (No. 1), 222 atoms in the conventional cell
Cell: a = 8.640 Å, b = 14.903 Å, c = 22.189 Å, α = 90.10 °, β = 90.05 °, γ = 90.04 °
Na: neighbours 6 to 7 O at 2.23–3.04 Å
Zn: neighbours 5 O at 1.95–2.18 Å
Sn: neighbours 6 O at 1.97–2.05 Å
P: neighbours 4 O at 1.50–1.56 Å
O: neighbours 1 P at 1.50–1.56 Å, 0 to 1 Sn at 1.97–2.05 Å, 0 to 3 Na at 2.23–3.04 Å, 0 to 1 Zn at 1.95–2.18 Å
Volume 952.4 Å³ per formula unit, formation energy -4089 kcal/mol